# Relaxed crystal structure (calculated, machine-learned potential, ±0.03 eV per atom)

### ZnFeS2O16
Space group Pc (No. 7), 80 atoms in the conventional cell
Cell: a = 6.736 Å, b = 15.699 Å, c = 10.866 Å, β = 108.41 °
Zn ×2 at 0.6369 0.5270 0.2343
Zn ×2 at 0.3655 0.9725 0.7652
Fe ×2 at 0.0113 0.2511 0.4975
Fe ×2 at 0.5150 0.2483 0.5047
S ×2 at 0.7480 0.4242 0.4932
S ×2 at 0.2520 0.0756 0.5073
S ×2 at 0.3796 0.3221 0.7298
S ×2 at 0.6228 0.1777 0.2715
O ×2 at 0.9111 0.3753 0.4621
O ×2 at 0.0882 0.1262 0.5358
O ×2 at 0.7137 0.5040 0.4170
O ×2 at 0.2772 0.9955 0.5822
O ×2 at 0.5507 0.3766 0.4625
O ×2 at 0.4518 0.1214 0.5426
O ×2 at 0.8181 0.4481 0.6323
O ×2 at 0.1858 0.0528 0.3680
O ×2 at 0.3757 0.4108 0.6813
O ×2 at 0.6281 0.0885 0.3187
O ×2 at 0.1658 0.2851 0.6727
O ×2 at 0.8351 0.2146 0.3230
O ×2 at 0.2516 0.3490 0.0272
O ×2 at 0.7342 0.1570 0.9696
O ×2 at 0.4452 0.3171 0.8674
O ×2 at 0.5416 0.1837 0.1339
O ×2 at 0.2217 0.2701 0.4455
O ×2 at 0.7785 0.2290 0.5546
O ×2 at 0.3490 0.4140 0.0718
O ×2 at 0.6457 0.0902 0.9253
O ×2 at 0.1554 0.5658 0.7779
O ×2 at 0.8493 0.9365 0.2207
O ×2 at 0.0037 0.2752 0.1396
O ×2 at 0.1333 0.1783 0.9128
O ×2 at 0.5307 0.2730 0.6803
O ×2 at 0.4767 0.2261 0.3280
O ×2 at 0.5261 0.5971 0.6661
O ×2 at 0.4692 0.9025 0.3324
O ×2 at 0.1663 0.4916 0.3548
O ×2 at 0.8350 0.0073 0.6438
O ×2 at 0.8610 0.3230 0.0884
O ×2 at 0.9931 0.2262 0.8583
Volume 272.6 Å³ per formula unit, formation energy -17.63 eV per formula unit


# Relaxed crystal structures

### FeSb2O4
Space group P2_1/c (No. 14), 28 atoms in the conventional cell
Cell: a = 5.882 Å, b = 8.568 Å, c = 8.571 Å, β = 90.14 °
Fe ×4 at 0.7499 0.0005 0.0015; neighbours 6 O at 2.07–2.18 Å
Sb ×4 at 0.0020 0.3241 0.8345; neighbours 3 O at 1.94–1.99 Å
Sb ×4 at 0.4984 0.8346 0.3241; neighbours 3 O at 1.94–1.99 Å
O ×4 at 0.4943 0.3570 0.4006; neighbours 1 Sb at 1.94 Å, 2 Fe at 2.07–2.12 Å
O ×4 at 0.7544 0.6831 0.3257; neighbours 2 Sb at 1.99 Å, 1 Fe at 2.18 Å
O ×4 at 0.9915 0.0995 0.8574; neighbours 1 Sb at 1.94 Å, 2 Fe at 2.07–2.12 Å
O ×4 at 0.7458 0.1736 0.1819; neighbours 2 Sb at 1.99 Å, 1 Fe at 2.14 Å
Volume 108.0 Å³ per formula unit, formation energy -10.41 eV per formula unit

---

### FeSbO4
Space group I4_1md (No. 109), 24 atoms in the conventional cell
Cell: a = 6.510 Å, c = 6.145 Å
Fe ×4 at 0.5000 0.0000 0.2406; neighbours 6 O at 1.97–2.06 Å
Sb ×4 at 0.0000 0.5000 0.2568; neighbours 6 O at 1.95–2.00 Å
O ×8 at 0.6972 0.5000 0.7450; neighbours 1 Sb at 1.95 Å, 2 Fe at 1.97 Å
O ×8 at 0.6927 0.5000 0.2563; neighbours 2 Sb at 1.99–2.00 Å, 1 Fe at 2.06 Å
Volume 65.1 Å³ per formula unit, formation energy -10.18 eV per formula unit
Same arrangement of atoms: CrNbO4, LiVF4, RhAsO4, RhSbO4

---

### FeSbO4
Space group I-4m2 (No. 119), 12 atoms in the conventional cell
Cell: a = 3.861 Å, c = 9.789 Å
Fe ×2 at 0.5000 0.0000 0.2500; neighbours 6 O at 1.99–2.06 Å
Sb ×2 at 0.0000 0.0000 0.5000; neighbours 6 O at 1.95–1.97 Å
O ×4 at 0.0000 0.0000 0.3012; neighbours 1 Sb at 1.95 Å, 2 Fe at 1.99 Å
O ×4 at 0.5000 0.0000 0.4608; neighbours 2 Sb at 1.97 Å, 1 Fe at 2.06 Å
Volume 73.0 Å³ per formula unit, formation energy -9.79 eV per formula unit
Same arrangement of atoms: CrSbO4

---

### FeSb4O12
Space group P1 (No. 1), 17 atoms in the conventional cell
Cell: a = 4.917 Å, b = 5.379 Å, c = 7.398 Å, α = 95.89 °, β = 90.57 °, γ = 91.16 °
Fe ×1 at 0.9972 0.6079 0.7095; neighbours 6 O at 1.82–1.97 Å
Sb ×1 at 0.0031 0.9920 0.0306; neighbours 6 O at 1.90–2.09 Å
Sb ×1 at 0.4929 0.4570 0.4908; neighbours 6 O at 1.87–2.11 Å
Sb ×1 at 0.9897 0.9933 0.4980; neighbours 6 O at 1.88–2.10 Å
Sb ×1 at 0.5084 0.4673 0.0198; neighbours 6 O at 1.91–2.13 Å
O ×1 at 0.2861 0.7621 0.5952; neighbours 1 Fe at 1.88 Å, 2 Sb at 2.04–2.10 Å
O ×1 at 0.1580 0.9801 0.2708; neighbours 2 Sb at 1.88–1.93 Å
O ×1 at 0.3186 0.1582 0.9378; neighbours 2 Sb at 1.93 Å
O ×1 at 0.1740 0.3034 0.6021; neighbours 2 Sb at 1.96–1.98 Å, 1 Fe at 1.97 Å
O ×1 at 0.8279 0.3010 0.0873; neighbours 2 Sb at 1.90 Å
O ×1 at 0.3475 0.4875 0.2591; neighbours 2 Sb at 1.87–1.94 Å
O ×1 at 0.6674 0.4644 0.7530; neighbours 1 Fe at 1.83 Å, 2 Sb at 2.11–2.13 Å
O ×1 at 0.1733 0.6524 0.9307; neighbours 1 Fe at 1.84 Å, 2 Sb at 2.08 Å
O ×1 at 0.8377 0.6399 0.4737; neighbours 1 Fe at 1.93 Å, 2 Sb at 1.95–2.02 Å
O ×1 at 0.6834 0.7910 0.0783; neighbours 2 Sb at 1.93 Å
O ×1 at 0.8847 0.9280 0.7579; neighbours 1 Fe at 1.82 Å, 2 Sb at 2.06–2.09 Å
O ×1 at 0.6501 0.1328 0.4461; neighbours 2 Sb at 1.90–1.92 Å
Volume 194.6 Å³ per formula unit, formation energy -23.86 eV per formula unit

---

### Fe13Si2Sb2O28
Space group P-1 (No. 2), 45 atoms in the conventional cell
Cell: a = 5.338 Å, b = 10.258 Å, c = 11.215 Å, α = 78.15 °, β = 80.81 °, γ = 75.46 °
Fe ×2 at 0.9351 0.6456 0.7260; neighbours 4 O at 1.76–2.04 Å
Fe ×2 at 0.6648 0.2782 0.1267; neighbours 4 O at 1.74–1.96 Å
Fe ×2 at 0.3129 0.3458 0.7040; neighbours 4 O at 1.76–2.07 Å
Fe ×2 at 0.2438 0.0668 0.4373; neighbours 6 O at 1.85–2.12 Å
Fe ×2 at 0.2453 0.6625 0.1957; neighbours 5 O at 1.83–2.22 Å
Fe ×1 at 0.0000 0.0000 0.0000; neighbours 6 O at 2.06–2.23 Å
Fe ×2 at 0.4546 0.9753 0.1503; neighbours 6 O at 1.93–2.13 Å
Si ×2 at 0.2174 0.2783 0.9937; neighbours 4 O at 1.62–1.66 Å
Sb ×2 at 0.9202 0.9603 0.2902; neighbours 6 O at 1.91–2.07 Å
O ×2 at 0.7450 0.3375 0.2467; neighbours 2 Fe at 1.74–1.84 Å
O ×2 at 0.2085 0.2539 0.4037; neighbours 2 Fe at 1.76–1.85 Å
O ×2 at 0.9054 0.3194 0.9815; neighbours 1 Si at 1.63 Å, 2 Fe at 1.95–2.22 Å
O ×2 at 0.3120 0.1098 0.9998; neighbours 1 Si at 1.66 Å, 3 Fe at 2.06–2.23 Å
O ×2 at 0.9121 0.1017 0.5637; neighbours 1 Sb at 1.91 Å, 2 Fe at 2.09 Å
O ×2 at 0.1780 0.8682 0.1596; neighbours 3 Fe at 2.02–2.20 Å, 1 Sb at 2.05 Å
O ×2 at 0.2937 0.3221 0.1137; neighbours 1 Si at 1.64 Å, 2 Fe at 1.94–2.04 Å
O ×2 at 0.0171 0.5444 0.2658; neighbours 3 Fe at 1.86–1.90 Å
O ×2 at 0.3749 0.9664 0.6016; neighbours 1 Sb at 1.92 Å, 2 Fe at 1.97–2.05 Å
O ×2 at 0.7460 0.0786 0.1399; neighbours 3 Fe at 1.96–2.07 Å, 1 Sb at 2.07 Å
O ×2 at 0.6108 0.6495 0.1216; neighbours 1 Si at 1.62 Å, 2 Fe at 1.98–2.07 Å
O ×2 at 0.1813 0.0769 0.2529; neighbours 2 Fe at 1.93–2.12 Å, 1 Sb at 2.00 Å
O ×2 at 0.2978 0.1589 0.7416; neighbours 2 Fe at 1.90–2.01 Å, 1 Sb at 2.00 Å
O ×2 at 0.6351 0.3633 0.6551; neighbours 2 Fe at 1.76–1.83 Å
Volume 578.0 Å³ per formula unit, formation energy -74.75 eV per formula unit

---

### Sm2FeSbO7
Space group Imma (No. 74), 44 atoms in the conventional cell
Cell: a = 7.250 Å, b = 7.352 Å, c = 10.289 Å
Sm ×4 at 0.2500 0.2500 0.7500; neighbours 8 O at 2.21–2.55 Å
Sm ×4 at 0.5000 0.5000 0.5000; neighbours 8 O at 2.25–2.54 Å
Fe ×4 at 0.2500 0.2500 0.2500; neighbours 6 O at 2.02–2.05 Å
Sb ×4 at 0.5000 0.5000 0.0000; neighbours 6 O at 1.96–1.99 Å
O ×4 at 0.5000 0.7500 0.6636; neighbours 2 Fe at 2.02 Å, 2 Sm at 2.49 Å
O ×4 at 0.0000 0.2500 0.5753; neighbours 2 Sb at 1.99 Å, 2 Sm at 2.55 Å
O ×16 at 0.7005 0.5377 0.8747; neighbours 1 Sb at 1.96 Å, 1 Fe at 2.05 Å, 2 Sm at 2.50–2.54 Å
O ×4 at 0.5000 0.7500 0.3735; neighbours 4 Sm at 2.21–2.25 Å
Volume 137.1 Å³ per formula unit, formation energy -30.24 eV per formula unit

---

### Sr2FeSbO6
Space group Fm-3m (No. 225), 40 atoms in the conventional cell
Cell: a = 7.889 Å
Sr ×8 at 0.7500 0.2500 0.2500; neighbours 12 O at 2.79 Å
Fe ×4 at 0.0000 0.0000 0.0000; neighbours 6 O at 1.99 Å
Sb ×4 at 0.0000 0.5000 0.0000; neighbours 6 O at 1.96 Å
O ×24 at 0.7481 0.0000 0.0000; neighbours 1 Sb at 1.96 Å, 1 Fe at 1.99 Å, 4 Sr at 2.79 Å
Volume 122.7 Å³ per formula unit, formation energy -24.81 eV per formula unit
Same arrangement of atoms: Rb2CuNdI6, Cs2CuTaI6, Rb2NaAlCl6, Rb2NaSbF6

---

### FeVSbO6
Space group P4_2nm (No. 102), 18 atoms in the conventional cell
Cell: a = 4.548 Å, c = 9.103 Å
V ×2 at 0.5000 0.5000 0.0014; neighbours 6 O at 1.91–1.95 Å
Fe ×2 at 0.0000 0.0000 0.1694; neighbours 6 O at 1.98–2.04 Å
Sb ×2 at 0.0000 0.0000 0.8338; neighbours 6 O at 1.96–1.98 Å
O ×4 at 0.6919 0.3081 0.1635; neighbours 1 V at 1.92 Å, 1 Sb at 1.98 Å, 1 Fe at 1.98 Å
O ×4 at 0.7037 0.2963 0.4971; neighbours 1 V at 1.91 Å, 1 Sb at 1.98 Å, 1 Fe at 2.04 Å
O ×4 at 0.6951 0.3049 0.8370; neighbours 1 V at 1.95 Å, 1 Sb at 1.96 Å, 1 Fe at 1.98 Å
Volume 94.2 Å³ per formula unit, formation energy -17.63 eV per formula unit
Same arrangement of atoms: FeTiSbO6, FeTiNbO6, CrVSbO6, LiMnVF6